Crystal structures (calculated, ±1.2 kcal/mol per atom)

### Ba2VP2O9
Space group C2/c (No. 15), 56 atoms in the conventional cell
Cell: a = 17.589 Å, b = 5.414 Å, c = 9.418 Å, β = 110.13 °
Ba ×8 at 0.1641 0.4812 0.3283
V ×4 at 0.0000 0.0630 0.7500
P ×8 at 0.1306 0.0316 0.5748
O ×4 at 0.5000 0.8628 0.7500
O ×8 at 0.4440 0.3987 0.5638
O ×8 at 0.1911 0.2448 0.6028
O ×8 at 0.3962 0.5111 0.7846
O ×8 at 0.3303 0.2889 0.9422
Volume 210.5 Å³ per formula unit, formation energy -978 kcal/mol

---

### Na3H5C2O8
Space group C2 (No. 5), 72 atoms in the conventional cell
Cell: a = 20.240 Å, b = 3.444 Å, c = 10.269 Å, β = 106.61 °
Na ×2 at 0.5000 0.7511 0.5000
Na ×2 at 0.0000 0.7449 0.0000
Na ×4 at 0.6504 0.3379 0.6809
Na ×4 at 0.8483 0.1586 0.8309
H ×4 at 0.6924 0.9022 0.5096
H ×4 at 0.8077 0.5863 0.9910
H ×4 at 0.7594 0.7622 0.6170
H ×4 at 0.7391 0.7277 0.8862
H ×4 at 0.5087 0.4894 0.2509
C ×4 at 0.5945 0.2307 0.3548
C ×4 at 0.9074 0.2683 0.1490
O ×4 at 0.5741 0.2453 0.4590
O ×4 at 0.9285 0.2540 0.0436
O ×4 at 0.6513 0.0885 0.3488
O ×4 at 0.8474 0.4027 0.1448
O ×4 at 0.7117 0.8333 0.6055
O ×4 at 0.7868 0.6598 0.8950
O ×4 at 0.5550 0.3775 0.2380
O ×4 at 0.9457 0.1426 0.2652
Volume 171.5 Å³ per formula unit, formation energy -662 kcal/mol

---

### Na3Mg4ScSi8O22F2
Space group C2/c (No. 15), 160 atoms in the conventional cell
Cell: a = 9.781 Å, b = 17.937 Å, c = 10.548 Å, β = 103.67 °
Na ×4 at 0.5000 0.0172 0.7500
Na ×8 at 0.9938 0.2751 0.9877
Mg ×4 at 0.0000 0.0011 0.7500
Mg ×8 at 0.0008 0.0882 0.9975
Mg ×4 at 0.5000 0.3205 0.2500
Sc ×4 at 0.0000 0.1817 0.2500
Si ×8 at 0.2100 0.3284 0.8524
Si ×8 at 0.7138 0.1685 0.8532
Si ×8 at 0.7842 0.4160 0.8947
Si ×8 at 0.2822 0.0854 0.8955
O ×8 at 0.8487 0.3711 0.7896
O ×8 at 0.1414 0.2492 0.8510
O ×8 at 0.3505 0.1268 0.7880
O ×8 at 0.6402 0.2478 0.8539
O ×8 at 0.8815 0.1654 0.8877
O ×8 at 0.6142 0.4154 0.8579
O ×8 at 0.3442 0.0006 0.8939
O ×8 at 0.1547 0.3806 0.9609
O ×8 at 0.3803 0.3339 0.8865
O ×8 at 0.1139 0.0838 0.8578
O ×8 at 0.6544 0.1171 0.9602
F ×8 at 0.3996 0.4994 0.8951
Volume 449.6 Å³ per formula unit, formation energy -2989 kcal/mol

---

### HoPd2In
Space group Fm-3m (No. 225), 16 atoms in the conventional cell
Cell: a = 6.658 Å
Ho ×4 at 0.5000 0.5000 0.5000
In ×4 at 0.0000 0.0000 0.0000
Pd ×8 at 0.2500 0.7500 0.7500
Volume 73.8 Å³ per formula unit, formation energy -87 kcal/mol

---

### KBiNCl3O3
Space group P2_1/c (No. 14), 36 atoms in the conventional cell
Cell: a = 9.094 Å, b = 8.554 Å, c = 9.443 Å, β = 103.24 °
K ×4 at 0.6393 0.5989 0.7979
Bi ×4 at 0.8472 0.0873 0.7975
N ×4 at 0.3311 0.8016 0.9591
Cl ×4 at 0.6418 0.5820 0.1385
Cl ×4 at 0.8638 0.8564 0.9768
Cl ×4 at 0.9595 0.4537 0.8152
O ×4 at 0.6081 0.3797 0.4323
O ×4 at 0.7875 0.2253 0.5388
O ×4 at 0.6169 0.2019 0.1522
Volume 178.8 Å³ per formula unit, formation energy -219 kcal/mol

---

### MgLa3AlS7
Space group P6_3 (No. 173), 24 atoms in the conventional cell
Cell: a = 10.217 Å, c = 5.982 Å
La ×6 at 0.1366 0.3749 0.7329
Mg ×2 at 0.0000 0.0000 0.5068
Al ×2 at 0.3333 0.6667 0.1524
S ×6 at 0.0863 0.2357 0.2613
S ×6 at 0.4152 0.5179 0.0066
S ×2 at 0.3333 0.6667 0.5205
Volume 270.4 Å³ per formula unit, formation energy -597 kcal/mol